Mixtures of solids and their lowest-energy products at 0 K (computed, from a machine-learned potential)

CaO + Ac2O3: no products of lower energy found
SnSe2 + Np2Se5: no products of lower energy found
NdCl3 + RhCl3: no products of lower energy found
GeI4 + TmI3: no products of lower energy found
Lu2O3 + Cs: no products of lower energy found
AcI3 + SrI2: no products of lower energy found
Dy2Te3 + MoTe2: no products of lower energy found
ErI3 + Y -> Er + YI3   -50 ± 10 kJ/mol
3 OsSe2 + 4 Pm -> 3 Os + 2 Pm2Se3   -1896 ± 50 kJ/mol
Na2S + Zr: no products of lower energy found

* * *

Reactions of solids, 0 K

3 CaO + La2Te3 = 3 CaTe + La2O3
Formation energies (eV): CaO -6.584; La2Te3 -9.143; CaTe -3.788; La2O3 -18.572.
ΔE = 3×(-3.788) + 1×(-18.572) − 3×(-6.584) − 1×(-9.143) ≈ -1.04 ± 0.3 eV

RbCl + CsF = RbF + CsCl
Formation energies (eV): RbCl -4.519; CsF -5.755; RbF -5.779; CsCl -4.601.
ΔE = 1×(-5.779) + 1×(-4.601) − 1×(-4.519) − 1×(-5.755) ≈ -0.11 ± 0.03 eV

2 AlCl3 + Lu2S3 = Al2S3 + 2 LuCl3
Formation energies (eV): AlCl3 -7.366; Lu2S3 -11.690; Al2S3 -6.615; LuCl3 -9.879.
ΔE = 1×(-6.615) + 2×(-9.879) − 2×(-7.366) − 1×(-11.690) ≈ 0.05 ± 0.3 eV

AlCl3 + LuN = AlN + LuCl3
Formation energies (eV): AlCl3 -7.366; LuN -4.007; AlN -3.260; LuCl3 -9.879.
ΔE = 1×(-3.260) + 1×(-9.879) − 1×(-7.366) − 1×(-4.007) ≈ -1.77 ± 0.2 eV

4 NdF3 + Hf3N4 = 4 NdN + 3 HfF4
Formation energies (eV): NdF3 -17.6104; Hf3N4 -12.3438; NdN -3.1589; HfF4 -20.1182.
ΔE = 4×(-3.1589) + 3×(-20.1182) − 4×(-17.6104) − 1×(-12.3438) ≈ 9.80 ± 0.8 eV

Cs2O + CdI2 = 2 CsI + CdO
Formation energies (eV): Cs2O -3.52; CdI2 -2.13; CsI -3.61; CdO -2.66.
ΔE = 2×(-3.61) + 1×(-2.66) − 1×(-3.52) − 1×(-2.13) = -4.23 ± 0.1 eV

6 CsF + Y2Te3 = 3 Cs2Te + 2 YF3
Formation energies (eV): CsF -5.755; Y2Te3 -8.413; Cs2Te -3.675; YF3 -17.974.
ΔE = 3×(-3.675) + 2×(-17.974) − 6×(-5.755) − 1×(-8.413) ≈ -4.03 ± 0.5 eV

2 GaCl3 + Y2S3 = Ga2S3 + 2 YCl3
Formation energies (eV): GaCl3 -5.411; Y2S3 -12.183; Ga2S3 -4.337; YCl3 -10.550.
ΔE = 1×(-4.337) + 2×(-10.550) − 2×(-5.411) − 1×(-12.183) ≈ -2.43 ± 0.3 eV